Relaxed crystal structures (calculated, machine-learned potential, ±0.7 kcal/mol per atom)

Li7Co3Mn2O12
Space group P1 (No. 1), 24 atoms in the conventional cell
Cell: a = 4.856 Å, b = 4.960 Å, c = 8.431 Å, α = 73.52 °, β = 89.98 °, γ = 80.47 °
Li ×1 at 0.2628 0.4890 0.9244; neighbours 6 O at 1.97–2.16 Å
Li ×1 at 0.2499 0.5035 0.5845; neighbours 6 O at 1.99–2.10 Å
Li ×1 at 0.7500 0.4949 0.7548; neighbours 6 O at 1.96–2.12 Å
Li ×1 at 0.7479 0.5113 0.4055; neighbours 6 O at 1.97–2.18 Å
Li ×1 at 0.2585 0.5064 0.2417; neighbours 6 O at 1.99–2.17 Å
Li ×1 at 0.7357 0.4940 0.0870; neighbours 6 O at 2.01–2.16 Å
Li ×1 at 0.4996 0.9993 0.1646; neighbours 6 O at 2.01–2.04 Å
Mn ×1 at 0.9997 0.9982 0.0055; neighbours 6 O at 1.86–1.96 Å
Mn ×1 at 0.4993 0.0020 0.4951; neighbours 6 O at 1.85–1.95 Å
Co ×1 at 0.9996 0.0005 0.6676; neighbours 6 O at 1.91–1.92 Å
Co ×1 at 0.0000 0.0014 0.3317; neighbours 6 O at 1.90–1.94 Å
Co ×1 at 0.5001 0.9988 0.8351; neighbours 6 O at 1.90–1.93 Å
O ×1 at 0.1057 0.2277 0.1263; neighbours 1 Mn at 1.86 Å, 1 Co at 1.90 Å, 4 Li at 2.01–2.12 Å
O ×1 at 0.1309 0.2190 0.7964; neighbours 2 Co at 1.91 Å, 1 Mn at 1.96 Å, 3 Li at 2.08–2.11 Å
O ×1 at 0.6395 0.2255 0.9529; neighbours 1 Mn at 1.89 Å, 1 Co at 1.90 Å, 4 Li at 1.96–2.08 Å
O ×1 at 0.6301 0.2189 0.6308; neighbours 2 Co at 1.91–1.93 Å, 1 Mn at 1.95 Å, 3 Li at 2.09–2.18 Å
O ×1 at 0.1317 0.2202 0.4647; neighbours 1 Mn at 1.90 Å, 2 Co at 1.92–1.94 Å, 3 Li at 2.10–2.17 Å
O ×1 at 0.6322 0.2296 0.3066; neighbours 1 Mn at 1.85 Å, 1 Co at 1.93 Å, 4 Li at 1.97–2.06 Å
O ×1 at 0.3694 0.7818 0.7024; neighbours 2 Co at 1.91–1.93 Å, 1 Mn at 1.95 Å, 3 Li at 2.07–2.14 Å
O ×1 at 0.3670 0.7737 0.3834; neighbours 1 Mn at 1.85 Å, 1 Co at 1.92 Å, 4 Li at 1.99–2.14 Å
O ×1 at 0.8677 0.7812 0.5375; neighbours 1 Mn at 1.91 Å, 2 Co at 1.92–1.94 Å, 3 Li at 2.08–2.12 Å
O ×1 at 0.8939 0.7713 0.2040; neighbours 1 Mn at 1.86 Å, 1 Co at 1.90 Å, 4 Li at 1.99–2.14 Å
O ×1 at 0.3605 0.7704 0.0287; neighbours 1 Mn at 1.90 Å, 1 Co at 1.90 Å, 4 Li at 1.97–2.06 Å
O ×1 at 0.8684 0.7815 0.8685; neighbours 2 Co at 1.91 Å, 1 Mn at 1.96 Å, 3 Li at 2.08–2.16 Å
Volume 191.8 Å³ per formula unit, formation energy -1091 kcal/mol

Li4Co2MnO7
Space group Cm (No. 8), 56 atoms in the conventional cell
Cell: a = 18.878 Å, b = 2.820 Å, c = 9.451 Å, β = 115.79 °
Li ×2 at 0.4134 0.5000 0.2025; neighbours 6 O at 1.87–2.29 Å
Li ×2 at 0.2141 0.0000 0.3550; neighbours 6 O at 1.95–2.14 Å
Li ×2 at 0.0018 0.5000 0.5004; neighbours 6 O at 1.99–2.15 Å
Li ×2 at 0.2827 0.5000 0.6515; neighbours 6 O at 2.01–2.18 Å
Li ×2 at 0.0776 0.0000 0.7799; neighbours 6 O at 1.92–2.23 Å
Li ×2 at 0.3465 0.0000 0.9348; neighbours 6 O at 1.86–2.30 Å
Li ×2 at 0.1604 0.5000 0.0734; neighbours 6 O at 1.96–2.32 Å
Li ×2 at 0.2860 0.0000 0.1305; neighbours 6 O at 1.95–2.17 Å
Mn ×2 at 0.0007 0.0000 0.0011; neighbours 6 O at 1.89–1.91 Å, 2 Mn at 2.82 Å
Mn ×2 at 0.3537 0.5000 0.4232; neighbours 6 O at 1.76–2.03 Å, 2 Mn at 2.82 Å
Co ×2 at 0.0709 0.5000 0.2864; neighbours 6 O at 1.89–1.94 Å
Co ×2 at 0.1418 0.0000 0.5701; neighbours 6 O at 1.90–1.93 Å
Co ×2 at 0.4303 0.0000 0.7161; neighbours 6 O at 1.89–1.93 Å
Co ×2 at 0.2151 0.5000 0.8597; neighbours 6 O at 1.87–1.98 Å
O ×2 at 0.4707 0.0000 0.1007; neighbours 2 Mn at 1.91 Å, 1 Co at 1.94 Å, 3 Li at 2.18–2.23 Å
O ×2 at 0.2572 0.5000 0.2724; neighbours 1 Mn at 1.76 Å, 5 Li at 1.95–2.17 Å
O ×2 at 0.0420 0.0000 0.3860; neighbours 3 Co at 1.90–1.93 Å, 3 Li at 2.11–2.29 Å
O ×2 at 0.3307 0.0000 0.5401; neighbours 1 Co at 1.89 Å, 2 Mn at 1.95 Å, 3 Li at 2.13–2.18 Å
O ×2 at 0.1125 0.5000 0.6705; neighbours 3 Co at 1.91–1.98 Å, 3 Li at 2.01 Å
O ×2 at 0.4024 0.5000 0.8201; neighbours 1 Mn at 1.90 Å, 2 Co at 1.92 Å, 3 Li at 2.13–2.30 Å
O ×2 at 0.1808 0.0000 0.9515; neighbours 2 Co at 1.91 Å, 4 Li at 1.92–1.97 Å
O ×2 at 0.3906 0.0000 0.3392; neighbours 2 Mn at 1.89 Å, 4 Li at 1.99–2.10 Å
O ×2 at 0.1690 0.5000 0.4653; neighbours 3 Co at 1.89–1.92 Å, 3 Li at 2.10–2.14 Å
O ×2 at 0.4588 0.5000 0.6157; neighbours 2 Co at 1.90 Å, 1 Mn at 2.03 Å, 3 Li at 2.10–2.15 Å
O ×2 at 0.2411 0.0000 0.7476; neighbours 3 Co at 1.90–1.95 Å, 3 Li at 2.01 Å
O ×2 at 0.0300 0.5000 0.9005; neighbours 2 Mn at 1.91 Å, 1 Co at 1.93 Å, 3 Li at 2.23–2.29 Å
O ×2 at 0.3165 0.5000 0.0254; neighbours 5 Li at 1.86–1.95 Å, 1 Co at 1.87 Å
O ×2 at 0.0988 0.0000 0.1803; neighbours 1 Mn at 1.89 Å, 2 Co at 1.93 Å, 3 Li at 2.08–2.32 Å
Volume 113.3 Å³ per formula unit, formation energy -612 kcal/mol

Li7Co3Mn2O12
Space group Pm (No. 6), 24 atoms in the conventional cell
Cell: a = 7.955 Å, b = 2.825 Å, c = 9.509 Å, β = 113.99 °
Li ×1 at 0.8186 0.0000 0.6479; neighbours 6 O at 1.92–2.28 Å
Li ×1 at 0.3470 0.5000 0.1861; neighbours 6 O at 1.99–2.23 Å
Li ×1 at 0.0217 0.5000 0.4991; neighbours 6 O at 1.90–2.20 Å
Li ×1 at 0.5026 0.0000 0.0001; neighbours 6 O at 1.97–2.14 Å
Li ×1 at 0.1845 0.0000 0.3593; neighbours 6 O at 1.86–2.32 Å
Li ×1 at 0.6286 0.5000 0.8037; neighbours 6 O at 1.96–2.35 Å
Li ×1 at 0.3303 0.0000 0.6496; neighbours 6 O at 1.93–2.21 Å
Mn ×1 at 0.9930 0.0000 0.9998; neighbours 6 O at 1.87–1.92 Å
Mn ×1 at 0.1764 0.5000 0.8310; neighbours 6 O at 1.74–2.08 Å
Co ×1 at 0.4976 0.5000 0.5012; neighbours 6 O at 1.88–1.99 Å
Co ×1 at 0.6698 0.0000 0.3352; neighbours 6 O at 1.90–1.93 Å
Co ×1 at 0.8336 0.5000 0.1695; neighbours 6 O at 1.89–1.95 Å
O ×1 at 0.9271 0.5000 0.8532; neighbours 3 Mn at 1.90–2.08 Å, 3 Li at 2.23–2.28 Å
O ×1 at 0.4368 0.0000 0.3469; neighbours 3 Co at 1.90–1.95 Å, 3 Li at 1.99–2.06 Å
O ×1 at 0.0890 0.0000 0.6897; neighbours 2 Mn at 1.88 Å, 4 Li at 2.02–2.19 Å
O ×1 at 0.6045 0.5000 0.1848; neighbours 3 Co at 1.89–1.93 Å, 3 Li at 2.05–2.14 Å
O ×1 at 0.2604 0.5000 0.4981; neighbours 5 Li at 1.86–1.93 Å, 1 Co at 1.88 Å
O ×1 at 0.7668 0.0000 0.0173; neighbours 1 Mn at 1.87 Å, 2 Co at 1.94 Å, 3 Li at 2.04–2.35 Å
O ×1 at 0.7377 0.5000 0.4827; neighbours 3 Co at 1.91–1.99 Å, 3 Li at 2.01–2.20 Å
O ×1 at 0.2284 0.0000 0.9885; neighbours 3 Mn at 1.92–1.98 Å, 3 Li at 2.14–2.23 Å
O ×1 at 0.9002 0.0000 0.3155; neighbours 3 Co at 1.90–1.92 Å, 3 Li at 2.13–2.15 Å
O ×1 at 0.4012 0.5000 0.8438; neighbours 1 Mn at 1.74 Å, 5 Li at 1.97–2.21 Å
O ×1 at 0.0667 0.5000 0.1479; neighbours 2 Mn at 1.91 Å, 1 Co at 1.95 Å, 3 Li at 2.11–2.32 Å
O ×1 at 0.5774 0.0000 0.6491; neighbours 2 Co at 1.91 Å, 4 Li at 1.92–1.97 Å
Volume 195.2 Å³ per formula unit, formation energy -1061 kcal/mol

Li4CoMn3O8
Space group P2/m (No. 10), 16 atoms in the conventional cell
Cell: a = 5.220 Å, b = 2.810 Å, c = 9.582 Å, β = 95.92 °
Li ×2 at 0.7296 0.5000 0.2428; neighbours 6 O at 2.05–2.27 Å
Li ×2 at 0.2711 0.0000 0.2504; neighbours 5 O at 2.04–2.12 Å
Mn ×1 at 0.0000 0.0000 0.5000; neighbours 6 O at 1.93–2.23 Å, 2 Mn at 2.81 Å
Mn ×1 at 0.0000 0.5000 0.0000; neighbours 6 O at 1.94–2.20 Å, 2 Mn at 2.81 Å
Mn ×1 at 0.5000 0.5000 0.5000; neighbours 6 O at 1.92–2.23 Å, 2 Mn at 2.81 Å
Co ×1 at 0.5000 0.0000 0.0000; neighbours 6 O at 1.92–1.96 Å
O ×2 at 0.3867 0.5000 0.1164; neighbours 2 Co at 1.92 Å, 3 Li at 2.04–2.05 Å, 1 Mn at 2.20 Å
O ×2 at 0.8920 0.5000 0.6182; neighbours 3 Mn at 1.93–2.23 Å, 3 Li at 2.12–2.27 Å
O ×2 at 0.8460 0.0000 0.1024; neighbours 2 Mn at 1.94 Å, 1 Co at 1.96 Å, 2 Li at 2.08 Å
O ×2 at 0.3921 0.0000 0.6172; neighbours 3 Mn at 1.92–2.23 Å, 3 Li at 2.06–2.09 Å
Volume 139.8 Å³ per formula unit, formation energy -762 kcal/mol

Li9Co5Mn2O16
Space group Cm (No. 8), 64 atoms in the conventional cell
Cell: a = 19.118 Å, b = 2.847 Å, c = 9.866 Å, β = 94.58 °
Li ×2 at 0.6362 0.0000 0.9379; neighbours 6 O at 1.93–2.31 Å
Li ×2 at 0.8634 0.0000 0.8090; neighbours 6 O at 1.93–2.32 Å
Li ×2 at 0.6246 0.5000 0.6907; neighbours 6 O at 1.96–2.21 Å
Li ×2 at 0.8729 0.5000 0.5687; neighbours 6 O at 1.90–2.24 Å
Li ×2 at 0.6282 0.0000 0.4434; neighbours 6 O at 1.99–2.22 Å
Li ×2 at 0.8725 0.0000 0.3110; neighbours 6 O at 2.01–2.19 Å
Li ×2 at 0.6311 0.5000 0.1893; neighbours 6 O at 1.90–2.23 Å
Li ×2 at 0.8715 0.5000 0.0629; neighbours 6 O at 1.94–2.19 Å
Li ×2 at 0.7497 0.5000 0.8746; neighbours 6 O at 2.07–2.10 Å
Mn ×2 at 0.5005 0.5000 0.9989; neighbours 6 O at 1.89–1.92 Å
Mn ×2 at 0.7506 0.5000 0.3756; neighbours 6 O at 1.87–1.92 Å
Co ×2 at 0.9989 0.5000 0.7469; neighbours 6 O at 1.90–1.96 Å
Co ×2 at 0.7453 0.0000 0.6489; neighbours 6 O at 1.76–2.28 Å
Co ×2 at 0.5000 0.5000 0.4984; neighbours 6 O at 1.91–1.93 Å
Co ×2 at 0.5006 0.0000 0.2508; neighbours 6 O at 1.90–1.96 Å
Co ×2 at 0.7540 0.0000 0.1013; neighbours 6 O at 1.76–2.27 Å
O ×2 at 0.5534 0.0000 0.0889; neighbours 2 Mn at 1.92 Å, 1 Co at 1.96 Å, 3 Li at 2.23–2.26 Å
O ×2 at 0.8150 0.0000 0.9764; neighbours 1 Co at 1.76 Å, 5 Li at 1.94–2.10 Å
O ×2 at 0.5511 0.5000 0.8415; neighbours 1 Mn at 1.89 Å, 2 Co at 1.94 Å, 3 Li at 2.13–2.31 Å
O ×2 at 0.8123 0.5000 0.7123; neighbours 4 Li at 1.90–2.07 Å, 2 Co at 1.98 Å
O ×2 at 0.5517 0.0000 0.5912; neighbours 3 Co at 1.90–1.92 Å, 3 Li at 2.15–2.17 Å
O ×2 at 0.8055 0.0000 0.4587; neighbours 2 Mn at 1.91 Å, 3 Li at 2.02–2.15 Å, 1 Co at 2.28 Å
O ×2 at 0.5529 0.5000 0.3395; neighbours 3 Co at 1.91–1.93 Å, 3 Li at 2.19–2.22 Å
O ×2 at 0.8079 0.5000 0.2295; neighbours 1 Mn at 1.88 Å, 3 Li at 2.01–2.12 Å, 2 Co at 2.12 Å
O ×2 at 0.6843 0.0000 0.7735; neighbours 1 Co at 1.76 Å, 5 Li at 1.93–2.09 Å
O ×2 at 0.9477 0.0000 0.6558; neighbours 3 Co at 1.91 Å, 3 Li at 2.15–2.30 Å
O ×2 at 0.6928 0.5000 0.5203; neighbours 1 Mn at 1.87 Å, 3 Li at 1.99–2.21 Å, 2 Co at 2.11 Å
O ×2 at 0.9480 0.5000 0.4061; neighbours 3 Co at 1.90–1.92 Å, 3 Li at 2.19–2.24 Å
O ×2 at 0.6952 0.0000 0.2918; neighbours 2 Mn at 1.92 Å, 3 Li at 2.04–2.09 Å, 1 Co at 2.27 Å
O ×2 at 0.9478 0.0000 0.1564; neighbours 1 Mn at 1.92 Å, 2 Co at 1.94 Å, 3 Li at 2.18 Å
O ×2 at 0.6868 0.5000 0.0385; neighbours 4 Li at 1.90–2.09 Å, 2 Co at 1.98 Å
O ×2 at 0.9473 0.5000 0.9113; neighbours 2 Mn at 1.92 Å, 1 Co at 1.96 Å, 3 Li at 2.16–2.32 Å
Volume 267.6 Å³ per formula unit, formation energy -1357 kcal/mol

Li9Co5Mn2O16
Space group C2/m (No. 12), 64 atoms in the conventional cell
Cell: a = 9.916 Å, b = 5.617 Å, c = 9.700 Å, β = 109.17 °
Li ×4 at 0.7500 0.7500 0.5000; neighbours 6 O at 2.06–2.10 Å
Li ×4 at 0.7650 0.5000 0.7665; neighbours 6 O at 1.98–2.22 Å
Li ×4 at 0.7500 0.2500 0.0000; neighbours 6 O at 2.07–2.10 Å
Li ×4 at 0.7527 0.0000 0.7573; neighbours 6 O at 1.96–2.14 Å
Li ×2 at 0.5000 0.0000 0.0000; neighbours 6 O at 2.00–2.02 Å
Mn ×2 at 0.5000 0.5000 0.5000; neighbours 6 O at 1.89 Å
Mn ×2 at 0.5000 0.5000 0.0000; neighbours 6 O at 1.90–1.92 Å
Co ×8 at 0.5016 0.2476 0.7523; neighbours 6 O at 1.88–1.96 Å
Co ×2 at 0.0000 0.5000 0.5000; neighbours 6 O at 1.91 Å
O ×4 at 0.6106 0.5000 0.3738; neighbours 1 Mn at 1.89 Å, 2 Co at 1.96 Å, 3 Li at 2.07–2.14 Å
O ×8 at 0.6104 0.2518 0.6176; neighbours 1 Mn at 1.90 Å, 2 Co at 1.92–1.95 Å, 3 Li at 2.06–2.22 Å
O ×4 at 0.6138 0.0000 0.8615; neighbours 2 Co at 1.88 Å, 4 Li at 1.96–2.10 Å
O ×4 at 0.6070 0.0000 0.3687; neighbours 3 Co at 1.91 Å, 3 Li at 2.10 Å
O ×4 at 0.6114 0.5000 0.8716; neighbours 1 Mn at 1.92 Å, 2 Co at 1.93 Å, 3 Li at 2.07–2.09 Å
O ×8 at 0.6128 0.2628 0.1249; neighbours 1 Co at 1.90 Å, 1 Mn at 1.90 Å, 4 Li at 1.96–2.10 Å
Volume 255.2 Å³ per formula unit, formation energy -1405 kcal/mol

---

Relaxed crystal structures (±3 kJ/mol per atom)

### Li4CoMn3O8
Space group P-1 (No. 2), 16 atoms in the conventional cell
Cell: a = 2.958 Å, b = 4.997 Å, c = 9.921 Å, α = 100.56 °, β = 94.11 °, γ = 101.95 °
Li ×2 at 0.7121 0.4843 0.1267
Li ×2 at 0.2525 0.5029 0.3750
Mn ×2 at 0.5170 0.0069 0.2468
Mn ×1 at 0.0000 0.0000 0.5000
Co ×1 at 0.0000 0.0000 0.0000
O ×2 at 0.4372 0.7928 0.0605
O ×2 at 0.8688 0.7695 0.3164
O ×2 at 0.3576 0.7658 0.5689
O ×2 at 0.8482 0.7620 0.8201
Volume 140.1 Å³ per formula unit, formation energy -3199 kJ/mol

---

### Li9Co5Mn2O16
Space group P2/m (No. 10), 32 atoms in the conventional cell
Cell: a = 4.874 Å, b = 2.824 Å, c = 18.877 Å, β = 94.44 °
Li ×2 at 0.1225 0.5000 0.8863
Li ×2 at 0.6276 0.5000 0.3787
Li ×2 at 0.6097 0.0000 0.8920
Li ×2 at 0.1315 0.0000 0.3776
Li ×1 at 0.5000 0.5000 0.0000
Mn ×2 at 0.2435 0.0000 0.7493
Co ×1 at 0.0000 0.0000 0.0000
Co ×1 at 0.5000 0.0000 0.5000
Co ×2 at 0.7433 0.5000 0.7479
Co ×1 at 0.0000 0.5000 0.5000
O ×2 at 0.4291 0.5000 0.8030
O ×2 at 0.1746 0.5000 0.0555
O ×2 at 0.9411 0.5000 0.3085
O ×2 at 0.6826 0.5000 0.5540
O ×2 at 0.9253 0.0000 0.8005
O ×2 at 0.7177 0.0000 0.0591
O ×2 at 0.4420 0.0000 0.3073
O ×2 at 0.1827 0.0000 0.5540
Volume 259.0 Å³ per formula unit, formation energy -5651 kJ/mol